Relaxed crystal structures (computed, ±6 kJ/mol per atom)

LiW4PO13
Space group Pnma (No. 62), 76 atoms in the conventional cell
Cell: a = 9.921 Å, b = 10.014 Å, c = 9.720 Å
Li ×4 at 0.1850 0.7500 0.7971
P ×4 at 0.2466 0.7500 0.0522
W ×8 at 0.9998 0.6090 0.2554
W ×8 at 0.2436 0.0751 0.0372
O ×8 at 0.1175 0.1140 0.9010
O ×8 at 0.1197 0.6070 0.4049
O ×4 at 0.1278 0.7500 0.1545
O ×4 at 0.1216 0.2500 0.6357
O ×8 at 0.1097 0.0161 0.1585
O ×8 at 0.1205 0.9859 0.6592
O ×8 at 0.2382 0.6279 0.9592
O ×4 at 0.2489 0.2500 0.1162
Volume 241.4 Å³ per formula unit, formation energy -4011 kJ/mol

---

KSmHf4O12
Space group Cm (No. 8), 36 atoms in the conventional cell
Cell: a = 7.958 Å, b = 8.310 Å, c = 8.065 Å, β = 92.60 °
K ×2 at 0.9937 0.0000 0.9825
Sm ×2 at 0.5007 0.0000 0.5141
Hf ×4 at 0.2396 0.7676 0.7536
Hf ×4 at 0.2585 0.7634 0.2483
O ×4 at 0.4874 0.2389 0.7056
O ×4 at 0.5135 0.7810 0.3068
O ×2 at 0.2512 0.0000 0.6931
O ×2 at 0.7324 0.0000 0.7556
O ×2 at 0.7932 0.0000 0.2227
O ×2 at 0.2589 0.0000 0.3053
O ×4 at 0.2415 0.7642 0.0013
O ×4 at 0.7373 0.1831 0.4977
Volume 266.4 Å³ per formula unit, formation energy -5027 kJ/mol

---

NpFe4Al8
Space group I4/mmm (No. 139), 26 atoms in the conventional cell
Cell: a = 8.712 Å, c = 4.998 Å
Np ×2 at 0.5000 0.5000 0.5000
Al ×8 at 0.2198 0.0000 0.5000
Al ×8 at 0.6580 0.0000 0.0000
Fe ×8 at 0.7500 0.2500 0.2500
Volume 189.7 Å³ per formula unit, formation energy -423 kJ/mol

---

ScCdTl
Space group F-43m (No. 216), 12 atoms in the conventional cell
Cell: a = 6.761 Å
Sc ×4 at 0.7500 0.7500 0.7500
Tl ×4 at 0.5000 0.5000 0.5000
Cd ×4 at 0.0000 0.5000 0.5000
Volume 77.3 Å³ per formula unit, formation energy 32 kJ/mol

---

Mg14VCd
Space group Amm2 (No. 38), 32 atoms in the conventional cell
Cell: a = 10.119 Å, b = 6.300 Å, c = 10.894 Å
Mg ×2 at 0.5000 0.5000 0.8339
Mg ×2 at 0.5000 0.0000 0.8340
Mg ×4 at 0.0000 0.2522 0.5854
Mg ×4 at 0.5000 0.2505 0.5826
Mg ×8 at 0.2401 0.2463 0.4143
Mg ×4 at 0.2458 0.5000 0.6695
Mg ×4 at 0.2483 0.0000 0.6668
V ×2 at 0.0000 0.5000 0.8326
Cd ×2 at 0.0000 0.0000 0.8335
Volume 347.2 Å³ per formula unit, formation energy 97 kJ/mol

---

Zn3Co2C12N12
Space group R-3c (No. 167), 174 atoms in the conventional cell
Cell: a = 12.511 Å, c = 32.775 Å
Zn ×18 at 0.3764 0.3333 0.0833
Co ×12 at 0.6667 0.3333 0.1860
C ×36 at 0.5537 0.3483 0.1520
C ×36 at 0.5348 0.2172 0.2179
N ×36 at 0.4860 0.3560 0.1298
N ×36 at 0.4502 0.1424 0.2355
Volume 740.5 Å³ per formula unit, formation energy 483 kJ/mol

---

ErTiO3
Space group Pnma (No. 62), 20 atoms in the conventional cell
Cell: a = 5.709 Å, b = 7.522 Å, c = 5.272 Å
Er ×4 at 0.9233 0.2500 0.5259
Ti ×4 at 0.5000 0.5000 0.5000
O ×4 at 0.4539 0.7500 0.6268
O ×8 at 0.1896 0.0594 0.6877
Volume 56.6 Å³ per formula unit, formation energy -1713 kJ/mol

---

Pd21Ge8
Space group I4_1/a (No. 88), 116 atoms in the conventional cell, origin choice 2
Cell: a = 13.025 Å, c = 9.937 Å
Ge ×16 at 0.1224 0.1542 0.2792
Ge ×16 at 0.7036 0.3462 0.9282
Pd ×16 at 0.7515 0.1596 0.8237
Pd ×16 at 0.7967 0.0288 0.1373
Pd ×16 at 0.5139 0.0297 0.3640
Pd ×16 at 0.0554 0.3372 0.7283
Pd ×16 at 0.6065 0.1659 0.5965
Pd ×4 at 0.0000 0.2500 0.1250
Volume 421.4 Å³ per formula unit, formation energy -1515 kJ/mol